Relaxed crystal structures (calculated, ±0.05 eV per atom)

### Ag2BaO2
Space group I4_1/amd (No. 141), 20 atoms in the conventional cell, origin choice 2
Cell: a = 5.787 Å, c = 10.827 Å
Ba ×4 at 0.0000 0.2500 0.3750; neighbours 6 O at 2.57–2.90 Å
Ag ×8 at 0.0000 0.5000 0.0000; neighbours 2 O at 2.07 Å
O ×8 at 0.5000 0.2500 0.8872; neighbours 2 Ag at 2.07 Å, 3 Ba at 2.57–2.90 Å
Volume 90.6 Å³ per formula unit, formation energy -6.53 eV per formula unit

### LiW2Pd
Space group Immm (No. 71), 8 atoms in the conventional cell
Cell: a = 3.068 Å, b = 4.179 Å, c = 9.020 Å
Li ×2 at 0.0000 0.5000 0.5000; neighbours 4 Pd at 2.59 Å, 8 W at 2.72–3.08 Å, 2 Li at 3.07 Å
Pd ×2 at 0.5000 0.0000 0.5000; neighbours 4 Li at 2.59 Å, 8 W at 2.74–3.07 Å, 2 Pd at 3.07 Å
W ×4 at 0.5000 0.5000 0.7489; neighbours 6 W at 2.59–3.07 Å, 4 Li at 2.72–3.08 Å, 4 Pd at 2.74–3.07 Å
Volume 57.8 Å³ per formula unit, formation energy 1.12 eV per formula unit

### CuCO3
Space group P-1 (No. 2), 10 atoms in the conventional cell
Cell: a = 4.069 Å, b = 4.752 Å, c = 6.276 Å, α = 71.36 °, β = 72.73 °, γ = 68.42 °
Cu ×2 at 0.4523 0.2340 0.7611; neighbours 5 O at 1.89–2.30 Å
C ×2 at 0.0393 0.8627 0.7528; neighbours 3 O at 1.26–1.30 Å
O ×2 at 0.3195 0.6730 0.6679; neighbours 1 C at 1.26 Å, 1 Cu at 1.89 Å
O ×2 at 0.7394 0.7996 0.8503; neighbours 1 C at 1.29 Å, 2 Cu at 1.95–2.30 Å
O ×2 at 0.0245 0.1478 0.7325; neighbours 1 C at 1.30 Å, 2 Cu at 2.00–2.17 Å
Volume 52.3 Å³ per formula unit, formation energy -5.80 eV per formula unit

### CsH2NSO3
Space group P2_1/c (No. 14), 32 atoms in the conventional cell
Cell: a = 8.139 Å, b = 7.519 Å, c = 8.304 Å, β = 116.50 °
Cs ×4 at 0.6840 0.8559 0.4431; neighbours 8 O at 3.05–3.38 Å, 3 N at 3.33–3.86 Å
H ×4 at 0.0155 0.0171 0.8267; neighbours 1 N at 1.02 Å
H ×4 at 0.1323 0.8958 0.7452; neighbours 1 N at 1.02 Å
S ×4 at 0.2232 0.8503 0.0363; neighbours 3 O at 1.45 Å, 1 N at 1.65 Å
N ×4 at 0.1428 0.9716 0.8517; neighbours 2 H at 1.02 Å, 1 S at 1.65 Å, 3 Cs at 3.33–3.86 Å
O ×4 at 0.0914 0.7096 0.0174; neighbours 1 S at 1.46 Å, 2 Cs at 3.13–3.16 Å
O ×4 at 0.2437 0.9753 0.1782; neighbours 1 S at 1.46 Å, 3 Cs at 3.17–3.38 Å
O ×4 at 0.3960 0.7788 0.0538; neighbours 1 S at 1.45 Å, 3 Cs at 3.05–3.25 Å
Volume 113.7 Å³ per formula unit, formation energy -10.39 eV per formula unit